# Crystal structures (calculated, machine-learned potential, ±5 kJ/mol per atom)

### ErPt2Cd
Space group Fm-3m (No. 225), 16 atoms in the conventional cell
Cell: a = 6.646 Å
Er ×4 at 0.5000 0.0000 0.0000
Cd ×4 at 0.0000 0.0000 0.0000
Pt ×8 at 0.7500 0.2500 0.2500
Volume 73.4 Å³ per formula unit, formation energy -325 kJ/mol
Same arrangement of atoms: YHoIr2, PmCu2Zn, TmZrCo2, LuZrCo2

---

### Li2NiCr2O6
Space group C2/m (No. 12), 66 atoms in the conventional cell
Cell: a = 12.627 Å, b = 8.605 Å, c = 5.791 Å, β = 104.72 °
Li ×8 at 0.3408 0.1680 0.1742
Li ×4 at 0.5000 0.3328 0.5000
Cr ×4 at 0.8334 0.0000 0.6691
Cr ×8 at 0.3341 0.1647 0.6688
Ni ×4 at 0.0000 0.8362 0.0000
Ni ×2 at 0.5000 0.0000 0.0000
O ×4 at 0.0084 0.0000 0.2257
O ×8 at 0.1727 0.1701 0.5626
O ×8 at 0.1553 0.1700 0.0979
O ×4 at 0.3254 0.0000 0.4280
O ×4 at 0.3480 0.0000 0.9096
O ×8 at 0.5051 0.1791 0.2244
Volume 101.4 Å³ per formula unit, formation energy -2091 kJ/mol

---

### Li3V3P8O29
Space group P1 (No. 1), 86 atoms in the conventional cell
Cell: a = 9.457 Å, b = 9.555 Å, c = 14.357 Å, α = 82.18 °, β = 85.42 °, γ = 60.41 °
Li: neighbours 4 to 5 O at 1.84–2.36 Å
V: neighbours 6 O at 1.72–2.00 Å
P: neighbours 4 O at 1.45–1.63 Å
O: neighbours 1 to 2 P at 1.45–1.63 Å, 0 to 2 Li at 1.84–2.36 Å, 0 to 1 V at 1.72–2.00 Å
Volume 558.8 Å³ per formula unit, formation energy -9774 kJ/mol